# Relaxed crystal structure (computed, ±0.03 eV/atom)

Na5Y3GeP6O24
Space group P1 (No. 1), 117 atoms in the conventional cell
Cell: a = 8.769 Å, b = 8.770 Å, c = 22.583 Å, α = 88.53 °, β = 89.39 °, γ = 61.49 °
Na: neighbours 5 to 8 O at 2.22–3.05 Å
Y: neighbours 6 to 7 O at 2.13–2.52 Å
Ge: neighbours 6 O at 1.84–1.98 Å
P: neighbours 4 O at 1.49–1.59 Å
O: neighbours 1 P at 1.49–1.59 Å, 0 to 2 Y at 2.13–2.52 Å, 0 to 3 Na at 2.22–3.05 Å, 0 to 1 Ge at 1.84–1.98 Å
Volume 508.6 Å³ per formula unit, formation energy -2.855 eV/atom